## Crystal structures (calculated, ±3 kJ/mol per atom)

### Li4Mn3O7
Space group P-1 (No. 2), 28 atoms in the conventional cell
Cell: a = 2.929 Å, b = 4.997 Å, c = 16.585 Å, α = 89.19 °, β = 88.50 °, γ = 88.32 °
Li ×1 at 0.5000 0.5000 0.0000; neighbours 6 O at 2.14–2.24 Å
Li ×2 at 0.9720 0.6545 0.1372; neighbours 6 O at 1.98–2.18 Å
Li ×2 at 0.3794 0.7842 0.2851; neighbours 6 O at 2.07–2.39 Å
Li ×2 at 0.7987 0.9316 0.4273; neighbours 6 O at 2.07–2.16 Å
Li ×1 at 0.0000 0.0000 0.0000; neighbours 6 O at 2.01–2.11 Å
Mn ×2 at 0.5298 0.8598 0.8643; neighbours 6 O at 1.77–2.02 Å
Mn ×2 at 0.9009 0.2953 0.2819; neighbours 6 O at 1.88–2.25 Å, 1 Mn at 2.81 Å
Mn ×2 at 0.2987 0.4302 0.4276; neighbours 6 O at 1.91–2.23 Å, 2 Mn at 2.81 Å
O ×2 at 0.0267 0.6972 0.9214; neighbours 2 Mn at 1.91 Å, 4 Li at 2.01–2.24 Å
O ×2 at 0.4851 0.8462 0.0771; neighbours 1 Mn at 1.77 Å, 5 Li at 1.98–2.16 Å
O ×2 at 0.9593 0.0016 0.2066; neighbours 3 Mn at 1.94–2.01 Å, 3 Li at 2.09–2.39 Å
O ×2 at 0.3200 0.1285 0.3563; neighbours 3 Mn at 1.93–2.25 Å, 3 Li at 2.07–2.16 Å
O ×2 at 0.7205 0.2682 0.5011; neighbours 3 Mn at 1.91–2.23 Å, 3 Li at 2.09–2.16 Å
O ×2 at 0.1248 0.4039 0.6453; neighbours 3 Mn at 1.92–2.22 Å, 3 Li at 2.07 Å
O ×2 at 0.5335 0.5500 0.7873; neighbours 3 Mn at 1.88–2.15 Å, 3 Li at 2.08–2.18 Å
Volume 121.3 Å³ per formula unit, formation energy -2923 kJ/mol

### Li13Mn8O24
Space group P2/m (No. 10), 45 atoms in the conventional cell
Cell: a = 4.905 Å, b = 8.451 Å, c = 9.494 Å, β = 99.29 °
Li ×1 at 0.0000 0.5000 0.0000; neighbours 6 O at 2.05 Å
Li ×4 at 0.2562 0.8465 0.7581; neighbours 6 O at 2.00–2.26 Å
Li ×4 at 0.2472 0.3461 0.2472; neighbours 6 O at 1.98–2.22 Å
Li ×2 at 0.2636 0.0000 0.2367; neighbours 6 O at 1.91–2.27 Å
Li ×2 at 0.2607 0.5000 0.7507; neighbours 6 O at 1.95–2.14 Å
Mn ×2 at 0.0000 0.6692 0.5000; neighbours 6 O at 1.84–1.89 Å, 2 Mn at 2.81 Å
Mn ×2 at 0.0000 0.1652 0.0000; neighbours 6 O at 1.89–1.90 Å, 3 Mn at 2.79–2.82 Å
Mn ×2 at 0.5000 0.1677 0.5000; neighbours 6 O at 1.86–1.88 Å, 2 Mn at 2.81 Å
Mn ×2 at 0.5000 0.6704 0.0000; neighbours 6 O at 1.86–1.93 Å, 2 Mn at 2.82 Å
O ×2 at 0.0836 0.5000 0.3846; neighbours 2 Mn at 1.89 Å, 3 Li at 1.95–2.09 Å
O ×4 at 0.1525 0.8101 0.3871; neighbours 2 Mn at 1.84–1.87 Å, 3 Li at 1.98–2.27 Å
O ×2 at 0.0911 0.0000 0.8821; neighbours 2 Mn at 1.89 Å, 3 Li at 1.91–2.01 Å
O ×4 at 0.3482 0.6888 0.6140; neighbours 2 Mn at 1.86–1.88 Å, 3 Li at 2.01–2.22 Å
O ×4 at 0.1443 0.6793 0.8871; neighbours 2 Mn at 1.90 Å, 4 Li at 2.00–2.14 Å
O ×2 at 0.4142 0.0000 0.6160; neighbours 2 Mn at 1.88 Å, 3 Li at 1.93–2.11 Å
O ×4 at 0.3526 0.8156 0.1145; neighbours 2 Mn at 1.86–1.90 Å, 3 Li at 1.98–2.11 Å
O ×2 at 0.3929 0.5000 0.1146; neighbours 2 Mn at 1.93 Å, 4 Li at 1.96–2.05 Å
Volume 388.4 Å³ per formula unit, formation energy -8737 kJ/mol

### Li9Mn14O32
Space group P1 (No. 1), 55 atoms in the conventional cell
Cell: a = 5.702 Å, b = 5.718 Å, c = 18.973 Å, α = 81.36 °, β = 89.86 °, γ = 60.22 °
Li ×1 at 0.4050 0.6909 0.2223; neighbours 4 O at 1.88–1.97 Å
Li ×1 at 0.0809 0.3182 0.2820; neighbours 4 O at 1.88–1.96 Å
Li ×1 at 0.1697 0.1812 0.4660; neighbours 4 O at 1.87–1.96 Å
Li ×1 at 0.1252 0.7503 0.3749; neighbours 6 O at 1.99–2.06 Å
Li ×1 at 0.8413 0.8159 0.5276; neighbours 4 O at 1.89–1.98 Å
Li ×1 at 0.2517 0.9988 0.7496; neighbours 6 O at 2.04–2.06 Å
Li ×1 at 0.9086 0.6877 0.7151; neighbours 4 O at 1.91–2.01 Å
Li ×1 at 0.5957 0.3098 0.7844; neighbours 4 O at 1.91–1.99 Å
Li ×1 at 0.6537 0.1896 0.9686; neighbours 4 O at 1.91–1.94 Å
Mn ×1 at 0.9990 0.4982 0.0013; neighbours 6 O at 1.89–1.91 Å
Mn ×1 at 0.8707 0.7522 0.1249; neighbours 6 O at 1.92–2.02 Å
Mn ×1 at 0.8710 0.2527 0.1249; neighbours 6 O at 1.89–1.92 Å
Mn ×1 at 0.3718 0.2521 0.1247; neighbours 6 O at 1.89–1.92 Å
Mn ×1 at 0.6244 0.2507 0.3751; neighbours 6 O at 1.88–1.94 Å, 2 Mn at 2.81 Å
Mn ×1 at 0.7512 0.9994 0.2533; neighbours 6 O at 1.81–2.00 Å, 2 Mn at 2.81 Å
Mn ×1 at 0.6248 0.7503 0.3749; neighbours 6 O at 1.88–1.94 Å, 2 Mn at 2.81 Å
Mn ×1 at 0.3773 0.2454 0.6251; neighbours 6 O at 1.85–1.95 Å
Mn ×1 at 0.8823 0.2461 0.6252; neighbours 6 O at 1.86–1.94 Å
Mn ×1 at 0.3771 0.7523 0.6251; neighbours 6 O at 1.85–1.95 Å
Mn ×1 at 0.4983 0.5025 0.4969; neighbours 6 O at 1.82–1.97 Å, 2 Mn at 2.81 Å
Mn ×1 at 0.6188 0.7524 0.8753; neighbours 6 O at 1.85–1.95 Å, 2 Mn at 2.80 Å
Mn ×1 at 0.1278 0.7524 0.8753; neighbours 6 O at 1.85–1.95 Å, 2 Mn at 2.80 Å
Mn ×1 at 0.1281 0.2430 0.8751; neighbours 6 O at 1.85–1.95 Å, 2 Mn at 2.81 Å
O ×1 at 0.7253 0.5994 0.0658; neighbours 3 Mn at 1.89–1.93 Å
O ×1 at 0.1683 0.6016 0.0659; neighbours 3 Mn at 1.89–1.92 Å
O ×1 at 0.1667 0.1603 0.0660; neighbours 3 Mn at 1.90–1.92 Å
O ×1 at 0.0655 0.3646 0.1790; neighbours 3 Mn at 1.90–2.02 Å, 1 Li at 1.93 Å
O ×1 at 0.8988 0.6672 0.3098; neighbours 2 Mn at 1.81–1.90 Å, 2 Li at 1.90–2.05 Å
O ×1 at 0.5710 0.3494 0.1828; neighbours 3 Mn at 1.91–2.00 Å, 1 Li at 1.97 Å
O ×1 at 0.6792 0.1382 0.0707; neighbours 3 Mn at 1.90–2.01 Å, 1 Li at 1.91 Å
O ×1 at 0.4595 0.6085 0.3230; neighbours 2 Mn at 1.88 Å, 2 Li at 1.88–1.99 Å
O ×1 at 0.0215 0.9013 0.1847; neighbours 3 Mn at 1.92–1.94 Å, 1 Li at 1.97 Å
O ×1 at 0.7848 0.3920 0.4336; neighbours 3 Mn at 1.92 Å, 1 Li at 1.95 Å
O ×1 at 0.3499 0.3754 0.4389; neighbours 2 Mn at 1.82–1.89 Å, 2 Li at 1.87–2.05 Å
O ×1 at 0.5700 0.9025 0.1827; neighbours 3 Mn at 1.89–1.99 Å, 1 Li at 1.94 Å
O ×1 at 0.4657 0.1089 0.3159; neighbours 3 Mn at 1.91–1.94 Å, 1 Li at 1.96 Å
O ×1 at 0.8993 0.1256 0.3107; neighbours 2 Mn at 1.81–1.90 Å, 2 Li at 1.88–2.06 Å
O ×1 at 0.6757 0.1577 0.5656; neighbours 3 Mn at 1.92–1.97 Å, 1 Li at 1.95 Å
O ×1 at 0.7908 0.8922 0.4267; neighbours 2 Mn at 1.88 Å, 2 Li at 1.89–1.99 Å
O ×1 at 0.3511 0.8347 0.4390; neighbours 2 Mn at 1.82–1.89 Å, 2 Li at 1.88–2.04 Å
O ×1 at 0.1947 0.1165 0.5710; neighbours 3 Mn at 1.92 Å, 1 Li at 1.96 Å
O ×1 at 0.5371 0.8934 0.6772; neighbours 2 Mn at 1.85 Å, 2 Li at 1.91–2.04 Å
O ×1 at 0.0751 0.8920 0.6771; neighbours 2 Mn at 1.85 Å, 2 Li at 1.91–2.04 Å
O ×1 at 0.6769 0.6005 0.5659; neighbours 3 Mn at 1.93–1.96 Å, 1 Li at 1.95 Å
O ×1 at 0.9656 0.1040 0.8233; neighbours 2 Mn at 1.85 Å, 2 Li at 1.91–2.06 Å
O ×1 at 0.2286 0.6028 0.5643; neighbours 3 Mn at 1.91–1.95 Å, 1 Li at 1.98 Å
O ×1 at 0.4308 0.1043 0.8235; neighbours 2 Mn at 1.85 Å, 2 Li at 1.91–2.06 Å
O ×1 at 0.4291 0.6414 0.8232; neighbours 2 Mn at 1.85 Å, 2 Li at 1.91–2.06 Å
O ×1 at 0.5616 0.3808 0.6779; neighbours 3 Mn at 1.94 Å, 1 Li at 1.99 Å
O ×1 at 0.3085 0.8814 0.9285; neighbours 3 Mn at 1.90 Å
O ×1 at 0.9415 0.6170 0.8228; neighbours 3 Mn at 1.94 Å, 1 Li at 2.01 Å
O ×1 at 0.0763 0.3545 0.6775; neighbours 2 Mn at 1.85 Å, 2 Li at 1.91–2.04 Å
O ×1 at 0.8301 0.8379 0.9366; neighbours 3 Mn at 1.91–1.95 Å, 1 Li at 1.94 Å
O ×1 at 0.2739 0.3948 0.9359; neighbours 3 Mn at 1.91–1.95 Å, 1 Li at 1.93 Å
O ×1 at 0.8292 0.3944 0.9357; neighbours 3 Mn at 1.91–1.95 Å, 1 Li at 1.92 Å
Volume 528.9 Å³ per formula unit, formation energy -10825 kJ/mol

### Li3MnO3
Space group P2_1/c (No. 14), 28 atoms in the conventional cell
Cell: a = 5.153 Å, b = 9.811 Å, c = 5.142 Å, β = 107.67 °
Li ×4 at 0.1814 0.2237 0.4450; neighbours 5 O at 1.93–2.45 Å
Li ×4 at 0.4029 0.0067 0.2942; neighbours 4 O at 1.90–2.05 Å
Li ×4 at 0.3469 0.7435 0.3707; neighbours 4 O at 1.99–2.17 Å
Mn ×4 at 0.1311 0.4778 0.2907; neighbours 5 O at 1.88–2.21 Å
O ×4 at 0.0814 0.1147 0.1050; neighbours 2 Mn at 1.91–1.94 Å, 3 Li at 1.93–1.98 Å
O ×4 at 0.2241 0.5967 0.0402; neighbours 2 Mn at 1.90–2.21 Å, 5 Li at 1.99–2.45 Å
O ×4 at 0.4115 0.3542 0.2947; neighbours 1 Mn at 1.88 Å, 5 Li at 1.90–2.05 Å
Volume 61.9 Å³ per formula unit, formation energy -1404 kJ/mol

### Li7Mn5O12
Space group C2/m (No. 12), 48 atoms in the conventional cell
Cell: a = 9.549 Å, b = 8.426 Å, c = 5.177 Å, β = 97.04 °
Li ×2 at 0.5000 0.5000 0.0000; neighbours 6 O at 2.02–2.21 Å
Li ×4 at 0.7614 0.0000 0.2384; neighbours 6 O at 2.01–2.20 Å
Li ×8 at 0.2537 0.1650 0.2603; neighbours 6 O at 2.02–2.43 Å
Mn ×4 at 0.5000 0.6652 0.5000; neighbours 6 O at 1.89–1.94 Å, 1 Mn at 2.78 Å
Mn ×4 at 0.5000 0.1698 0.0000; neighbours 6 O at 1.91–2.19 Å
Mn ×2 at 0.5000 0.0000 0.5000; neighbours 6 O at 1.93–2.20 Å
O ×4 at 0.3819 0.0000 0.1077; neighbours 3 Mn at 1.94–2.20 Å, 3 Li at 2.07–2.12 Å
O ×4 at 0.3845 0.5000 0.6036; neighbours 2 Mn at 1.89 Å, 4 Li at 2.10–2.21 Å
O ×8 at 0.8932 0.1743 0.1577; neighbours 2 Mn at 1.91–1.94 Å, 4 Li at 2.01–2.43 Å
O ×8 at 0.3836 0.1683 0.6087; neighbours 3 Mn at 1.92–2.19 Å, 3 Li at 2.06–2.20 Å
Volume 206.7 Å³ per formula unit, formation energy -5058 kJ/mol

### Li9Mn7O16
Space group P2 (No. 3), 32 atoms in the conventional cell
Cell: a = 5.706 Å, b = 5.623 Å, c = 8.679 Å, β = 90.35 °
Li ×2 at 0.7501 0.7454 0.2332; neighbours 6 O at 2.01–2.30 Å
Li ×1 at 0.5000 0.5015 0.5000; neighbours 6 O at 2.08–2.13 Å
Li ×1 at 0.0000 0.5105 0.0000; neighbours 6 O at 2.06–2.14 Å
Li ×2 at 0.2496 0.2570 0.7747; neighbours 5 O at 2.04–2.19 Å
Li ×1 at 0.0000 0.9935 0.0000; neighbours 6 O at 1.99–2.15 Å
Li ×1 at 0.5000 0.9980 0.5000; neighbours 6 O at 2.09–2.12 Å
Li ×1 at 0.5000 0.5056 0.0000; neighbours 6 O at 1.97–2.22 Å
Mn ×1 at 0.5000 0.9924 0.0000; neighbours 6 O at 1.87–2.23 Å
Mn ×2 at 0.2530 0.2503 0.2414; neighbours 6 O at 1.87–2.04 Å, 1 Mn at 2.80 Å
Mn ×1 at 0.0000 0.9972 0.5000; neighbours 6 O at 1.91–2.20 Å, 1 Mn at 2.78 Å
Mn ×2 at 0.2529 0.7478 0.2389; neighbours 6 O at 1.92–2.29 Å, 1 Mn at 2.80 Å
Mn ×1 at 0.0000 0.5019 0.5000; neighbours 6 O at 1.90–2.24 Å, 1 Mn at 2.78 Å
O ×2 at 0.7367 0.7612 0.0020; neighbours 2 Mn at 1.87–2.09 Å, 4 Li at 1.97–2.06 Å
O ×2 at 0.2282 0.7489 0.5023; neighbours 3 Mn at 1.90–2.29 Å, 3 Li at 2.08–2.30 Å
O ×2 at 0.4776 0.4956 0.2548; neighbours 2 Mn at 1.89–1.92 Å, 4 Li at 2.07–2.22 Å
O ×2 at 0.9801 0.4936 0.7574; neighbours 3 Mn at 1.91–2.24 Å, 3 Li at 2.04–2.11 Å
O ×2 at 0.2295 0.2503 0.4755; neighbours 3 Mn at 1.94–2.04 Å, 2 Li at 2.10 Å
O ×2 at 0.7370 0.2411 0.9734; neighbours 2 Mn at 1.87–1.96 Å, 4 Li at 2.02–2.19 Å
O ×2 at 0.9776 0.0024 0.7530; neighbours 3 Mn at 1.92–2.20 Å, 3 Li at 2.12–2.15 Å
O ×2 at 0.4817 0.0063 0.2564; neighbours 3 Mn at 1.90–2.23 Å, 3 Li at 2.10–2.13 Å
Volume 278.5 Å³ per formula unit, formation energy -6704 kJ/mol